## Crystal structures (computed, from a machine-learned potential, ±5 kJ/mol per atom)

KSmSe2O8
Space group P2_1/c (No. 14), 48 atoms in the conventional cell
Cell: a = 8.627 Å, b = 7.254 Å, c = 10.924 Å, β = 91.11 °
K ×4 at 0.4316 0.3574 0.6595
Sm ×4 at 0.9422 0.1648 0.6523
Se ×4 at 0.1896 0.1626 0.8922
Se ×4 at 0.7183 0.3423 0.9119
O ×4 at 0.8818 0.8351 0.9710
O ×4 at 0.8970 0.4971 0.6887
O ×4 at 0.3753 0.1484 0.8985
O ×4 at 0.6947 0.2542 0.5463
O ×4 at 0.8820 0.4534 0.9454
O ×4 at 0.5859 0.4822 0.8654
O ×4 at 0.8642 0.8409 0.6943
O ×4 at 0.7530 0.1814 0.8103
Volume 170.9 Å³ per formula unit, formation energy -2102 kJ/mol

---

BaSiO4
Space group P1 (No. 1), 24 atoms in the conventional cell
Cell: a = 6.947 Å, b = 7.288 Å, c = 7.385 Å, α = 82.87 °, β = 72.50 °, γ = 82.03 °
Ba ×1 at 0.2655 0.4552 0.7554
Ba ×1 at 0.7443 0.5462 0.2426
Ba ×1 at 0.2254 0.0982 0.3550
Ba ×1 at 0.7506 0.8515 0.6818
Si ×1 at 0.1620 0.9432 0.8412
Si ×1 at 0.7672 0.0494 0.1611
Si ×1 at 0.2080 0.6291 0.2549
Si ×1 at 0.7980 0.3890 0.7443
O ×1 at 0.3640 0.0813 0.7380
O ×1 at 0.6167 0.9232 0.3214
O ×1 at 0.3013 0.7541 0.9254
O ×1 at 0.6261 0.2301 0.0848
O ×1 at 0.1445 0.8493 0.6641
O ×1 at 0.8480 0.1468 0.3055
O ×1 at 0.2241 0.1169 0.9400
O ×1 at 0.9178 0.9426 0.9869
O ×1 at 0.0117 0.7562 0.3489
O ×1 at 0.9944 0.2544 0.6470
O ×1 at 0.3443 0.4971 0.3735
O ×1 at 0.6675 0.5027 0.6111
O ×1 at 0.1734 0.4475 0.1642
O ×1 at 0.8498 0.5288 0.8727
O ×1 at 0.3747 0.7632 0.0923
O ×1 at 0.6208 0.2440 0.8880
Volume 87.9 Å³ per formula unit, formation energy -1454 kJ/mol

---

Sc
Space group I4/mmm (No. 139), 2 atoms in the conventional cell
Cell: a = 3.279 Å, c = 4.615 Å
Sc ×2 at 0.0000 0.0000 0.0000
Volume 24.8 Å³ per formula unit, formation energy 6 kJ/mol

---

K2Re3Se4O7
Space group P-1 (No. 2), 32 atoms in the conventional cell
Cell: a = 8.388 Å, b = 8.487 Å, c = 9.996 Å, α = 69.91 °, β = 82.12 °, γ = 73.68 °
K ×2 at 0.8482 0.2320 0.3590
K ×2 at 0.2310 0.4393 0.3724
Re ×2 at 0.5399 0.7447 0.3180
Re ×2 at 0.2852 0.8610 0.9639
Re ×2 at 0.2720 0.2209 0.0858
Se ×2 at 0.2433 0.9193 0.1945
Se ×2 at 0.2028 0.1806 0.8684
Se ×2 at 0.5269 0.6408 0.0890
Se ×2 at 0.5131 0.0925 0.2412
O ×2 at 0.6832 0.5448 0.3683
O ×2 at 0.1450 0.7711 0.9324
O ×2 at 0.1227 0.3628 0.1481
O ×2 at 0.5637 0.2203 0.5290
O ×2 at 0.9212 0.8518 0.4097
O ×2 at 0.9900 0.3151 0.5519
O ×2 at 0.1622 0.1020 0.4787
Volume 320.4 Å³ per formula unit, formation energy -1150 kJ/mol

---

Y2CrH6
Space group Fm-3m (No. 225), 36 atoms in the conventional cell
Cell: a = 6.942 Å
Y ×8 at 0.7500 0.7500 0.7500
Cr ×4 at 0.5000 0.5000 0.0000
H ×24 at 0.5000 0.0000 0.2529
Volume 83.6 Å³ per formula unit, formation energy -469 kJ/mol

---

Li2MnBO4
Space group P-1 (No. 2), 32 atoms in the conventional cell
Cell: a = 4.899 Å, b = 6.873 Å, c = 10.107 Å, α = 84.22 °, β = 88.28 °, γ = 86.56 °
Li ×2 at 0.6280 0.1108 0.2198
Li ×2 at 0.8635 0.1028 0.7156
Li ×2 at 0.8276 0.2015 0.4401
Li ×2 at 0.6655 0.2040 0.9397
Mn ×2 at 0.8244 0.4967 0.1589
Mn ×2 at 0.3260 0.5077 0.3592
B ×2 at 0.1640 0.1941 0.0694
B ×2 at 0.3140 0.1891 0.5665
O ×2 at 0.3008 0.0412 0.1373
O ×2 at 0.2003 0.0347 0.6333
O ×2 at 0.8845 0.2376 0.0886
O ×2 at 0.5745 0.2422 0.5977
O ×2 at 0.1753 0.2967 0.4625
O ×2 at 0.6439 0.3795 0.3086
O ×2 at 0.3033 0.3211 0.9792
O ×2 at 0.9172 0.3690 0.7695
Volume 84.5 Å³ per formula unit, formation energy -1778 kJ/mol

---

ErRhSi
Space group Pnma (No. 62), 12 atoms in the conventional cell
Cell: a = 6.787 Å, b = 4.172 Å, c = 7.329 Å
Er ×4 at 0.0022 0.2500 0.6890
Si ×4 at 0.7948 0.2500 0.1068
Rh ×4 at 0.3473 0.7500 0.5667
Volume 51.9 Å³ per formula unit, formation energy -316 kJ/mol

---

La2Mn17C2
Space group C2/m (No. 12), 42 atoms in the conventional cell
Cell: a = 9.880 Å, b = 8.988 Å, c = 6.633 Å, β = 98.91 °
La ×4 at 0.6474 0.0000 0.8399
Mn ×4 at 0.9058 0.0000 0.5964
Mn ×4 at 0.5000 0.7674 0.5000
Mn ×8 at 0.8573 0.8610 0.2146
Mn ×8 at 0.6017 0.2635 0.1591
Mn ×4 at 0.3438 0.0000 0.6381
Mn ×2 at 0.5000 0.5000 0.0000
Mn ×4 at 0.7500 0.2500 0.5000
C ×4 at 0.2500 0.2500 0.0000
Volume 291.0 Å³ per formula unit, formation energy -47 kJ/mol